## Crystal structures (calculated, ±0.07 eV per atom)

Th3U3P8
Space group C2 (No. 5), 28 atoms in the conventional cell
Cell: a = 11.895 Å, b = 8.414 Å, c = 8.417 Å, β = 134.90 °
Th ×4 at 0.1268 0.2516 0.8770; neighbours 8 P at 2.89–3.00 Å, 6 Th at 3.91–4.73 Å, 6 U at 3.92–3.96 Å
Th ×2 at 0.5000 0.1222 0.0000; neighbours 8 P at 2.89–2.99 Å, 4 Th at 3.91–3.93 Å, 8 U at 3.94–4.73 Å
U ×2 at 0.0000 0.8775 0.5000; neighbours 8 P at 2.82–2.94 Å, 4 U at 3.93–3.96 Å, 8 Th at 3.93–4.73 Å
U ×4 at 0.2495 0.9987 0.3738; neighbours 8 P at 2.83–2.97 Å, 6 Th at 3.92–3.96 Å, 6 U at 3.93–4.71 Å
P ×4 at 0.4258 0.0814 0.2635; neighbours 3 U at 2.84–2.91 Å, 3 Th at 2.91–2.99 Å
P ×4 at 0.4259 0.4215 0.0967; neighbours 3 U at 2.83–2.97 Å, 3 Th at 2.89–2.97 Å
P ×4 at 0.1708 0.1700 0.5868; neighbours 3 U at 2.87–2.94 Å, 3 Th at 2.89–2.95 Å
P ×4 at 0.1793 0.3270 0.2637; neighbours 3 U at 2.82–2.91 Å, 3 Th at 2.92–3.00 Å
Volume 298.4 Å³ per formula unit, formation energy -19.64 eV per formula unit

CeNi9In2
Space group P4/mbm (No. 127), 24 atoms in the conventional cell
Cell: a = 8.225 Å, c = 4.807 Å
Ce ×2 at 0.0000 0.0000 0.0000; neighbours 16 Ni at 2.99–3.26 Å, 4 In at 3.26 Å, 2 Ce at 4.81 Å
In ×4 at 0.1237 0.6237 0.0000; neighbours 12 Ni at 2.62–2.82 Å, 1 In at 2.88 Å, 2 Ce at 3.26 Å
Ni ×8 at 0.6761 0.1761 0.7518; neighbours 7 Ni at 2.38–2.52 Å, 3 In at 2.62–2.77 Å, 2 Ce at 3.26 Å
Ni ×8 at 0.2070 0.0655 0.5000; neighbours 8 Ni at 2.46–2.65 Å, 2 In at 2.82 Å, 2 Ce at 2.99 Å
Ni ×2 at 0.5000 0.0000 0.5000; neighbours 8 Ni at 2.38–2.47 Å, 4 In at 2.80 Å
Volume 162.6 Å³ per formula unit, formation energy -3.31 eV per formula unit
Same arrangement of atoms: TbNi9In2, DyNi9In2, NdNi9In2, CeMn2Cu9

C4Sb2O
Space group P2_12_12_1 (No. 19), 28 atoms in the conventional cell
Cell: a = 4.174 Å, b = 8.410 Å, c = 13.177 Å
Sb ×4 at 0.4085 0.9059 0.1253; neighbours 1 O at 1.93 Å, 1 C at 2.11 Å
Sb ×4 at 0.2449 0.8024 0.3348; neighbours 3 C at 2.13–2.22 Å, 1 O at 2.18 Å
C ×4 at 0.4181 0.2693 0.0460; neighbours 2 C at 1.35–1.46 Å, 1 Sb at 2.13 Å
C ×4 at 0.0939 0.2624 0.0472; neighbours 2 C at 1.35–1.46 Å, 1 Sb at 2.13 Å
C ×4 at 0.7016 0.7022 0.1218; neighbours 1 C at 1.24 Å, 1 Sb at 2.11 Å
C ×4 at 0.7631 0.5582 0.1223; neighbours 1 C at 1.24 Å, 1 Sb at 2.22 Å
O ×4 at 0.7382 0.0440 0.1774; neighbours 2 Sb at 1.93–2.18 Å
Volume 115.6 Å³ per formula unit, formation energy 4.04 eV per formula unit